Crystal structures (computed, ±0.03 eV/atom)

### Na10Zn3Zr5Si6S6O48
Space group P1 (No. 1), 234 atoms in the conventional cell
Cell: a = 8.934 Å, b = 15.497 Å, c = 22.202 Å, α = 89.41 °, β = 89.56 °, γ = 89.90 °
Na: neighbours 5 to 8 O at 2.20–3.03 Å
Zr: neighbours 6 to 7 O at 1.93–2.48 Å
Zn: neighbours 4 to 6 O at 1.86–2.29 Å
Si: neighbours 4 O at 1.58–1.68 Å
S: neighbours 4 O at 1.43–1.51 Å
O: neighbours 0 to 1 Si at 1.58–1.68 Å, 0 to 1 Zr at 1.93–2.48 Å, 0 to 3 Na at 2.20–3.03 Å, 0 to 1 S at 1.43–1.51 Å, 0 to 1 Zn at 1.86–2.29 Å
Volume 1024.6 Å³ per formula unit, formation energy -2.516 eV/atom

### Na6Zn3ZrSi2S4O24
Space group P1 (No. 1), 120 atoms in the conventional cell
Cell: a = 8.776 Å, b = 8.798 Å, c = 22.362 Å, α = 88.61 °, β = 86.07 °, γ = 62.41 °
Na: neighbours 5 to 8 O at 2.20–3.05 Å
Zr: neighbours 6 to 7 O at 1.96–2.30 Å
Zn: neighbours 4 to 6 O at 1.85–2.32 Å
Si: neighbours 4 O at 1.59–1.66 Å
S: neighbours 4 O at 1.44–1.52 Å
O: neighbours 0 to 1 S at 1.44–1.52 Å, 0 to 1 Zn at 1.85–2.32 Å, 0 to 3 Na at 2.20–3.05 Å, 0 to 1 Zr at 1.96–2.30 Å, 0 to 1 Si at 1.59–1.66 Å
Volume 508.8 Å³ per formula unit, formation energy -2.202 eV/atom